Relaxed crystal structure (computed, machine-learned potential, ±0.05 eV per atom)

RbSnN
Space group P6_3mc (No. 186), 6 atoms in the conventional cell
Cell: a = 3.433 Å, c = 12.573 Å
Rb ×2 at 0.6667 0.3333 0.7508; neighbours 3 N at 2.85 Å
Sn ×2 at 0.0000 0.0000 0.5060; neighbours 3 N at 2.23 Å
N ×2 at 0.3333 0.6667 0.5878; neighbours 3 Sn at 2.23 Å, 3 Rb at 2.85 Å
Volume 64.2 Å³ per formula unit, formation energy -0.11 eV per formula unit
Same arrangement of atoms: NaPtN, CsSnN